## Reactions of solids, 0 K (calculated)

3 BeF2 + 2 LaN ⟶ Be3N2 + 2 LaF3
Formation energies (kJ/mol): BeF2 -1035.07; LaN -272.23; Be3N2 -600.99; LaF3 -1724.61.
ΔE = 1×(-600.99) + 2×(-1724.61) − 3×(-1035.07) − 2×(-272.23) ≈ -401 ± 40 kJ/mol

4 GdN + 3 HfS2 ⟶ 2 Gd2S3 + Hf3N4
Formation energies (kJ/mol): GdN -337.3; HfS2 -515.1; Gd2S3 -1155.3; Hf3N4 -1191.0.
ΔE = 2×(-1155.3) + 1×(-1191.0) − 4×(-337.3) − 3×(-515.1) ≈ -607 ± 60 kJ/mol

3 AgCl + AlBr3 ⟶ 3 AgBr + AlCl3
Formation energies (kJ/mol): AgCl -127.5; AlBr3 -497.3; AgBr -93.9; AlCl3 -710.7.
ΔE = 3×(-93.9) + 1×(-710.7) − 3×(-127.5) − 1×(-497.3) ≈ -113 ± 7 kJ/mol

2 RbF + MgSe ⟶ Rb2Se + MgF2
Formation energies (kJ/mol): RbF -557.6; MgSe -293.7; Rb2Se -361.6; MgF2 -1127.3.
ΔE = 1×(-361.6) + 1×(-1127.3) − 2×(-557.6) − 1×(-293.7) ≈ -80 ± 17 kJ/mol

Cs2S + Ag2Te ⟶ Cs2Te + Ag2S
Formation energies (kJ/mol): Cs2S -361.1; Ag2Te -32.9; Cs2Te -354.6; Ag2S -29.8.
ΔE = 1×(-354.6) + 1×(-29.8) − 1×(-361.1) − 1×(-32.9) ≈ 10 ± 17 kJ/mol

4 KF + ZrBr4 ⟶ 4 KBr + ZrF4
Formation energies (kJ/mol): KF -568.1; ZrBr4 -696.9; KBr -386.9; ZrF4 -1918.8.
ΔE = 4×(-386.9) + 1×(-1918.8) − 4×(-568.1) − 1×(-696.9) ≈ -497 ± 9 kJ/mol

Rb2S + 2 AgF ⟶ 2 RbF + Ag2S
Formation energies (kJ/mol): Rb2S -350.8; AgF -204.1; RbF -557.6; Ag2S -29.8.
ΔE = 2×(-557.6) + 1×(-29.8) − 1×(-350.8) − 2×(-204.1) ≈ -386 ± 15 kJ/mol

CaBr2 + ZnCl2 ⟶ CaCl2 + ZnBr2
Formation energies (kJ/mol): CaBr2 -672; ZnCl2 -420; CaCl2 -801; ZnBr2 -320.
ΔE = 1×(-801) + 1×(-320) − 1×(-672) − 1×(-420) = -29 ± 4 kJ/mol

6 AgBr + Lu2Se3 ⟶ 3 Ag2Se + 2 LuBr3
Formation energies (kJ/mol): AgBr -93.9; Lu2Se3 -1022.5; Ag2Se -41.4; LuBr3 -768.2.
ΔE = 3×(-41.4) + 2×(-768.2) − 6×(-93.9) − 1×(-1022.5) ≈ -75 ± 50 kJ/mol

Rb2O + BeI2 ⟶ 2 RbI + BeO
Formation energies (kJ/mol): Rb2O -324.0; BeI2 -210.0; RbI -333.5; BeO -610.8.
ΔE = 2×(-333.5) + 1×(-610.8) − 1×(-324.0) − 1×(-210.0) ≈ -744 ± 10 kJ/mol

---

## Mixtures of solids and their lowest-energy products at 0 K

BeF2 + TaF5: no products of lower energy found
WO3 + 2 Ho ⟶ W + Ho2O3   -10.75 ± 0.12 eV
3 MnO + 2 Nd ⟶ 3 Mn + Nd2O3   -6.47 ± 0.16 eV

---

BeF2 + U: no products of lower energy found

Gd2S3 + PbS: no products of lower energy found

3 Sb2O5 + 10 Ac -> 6 Sb + 5 Ac2O3
Formation energies (kcal/mol): Sb2O5 -243.3; Ac 0.0; Sb 0.0; Ac2O3 -421.9.
ΔE = 6×(0.0) + 5×(-421.9) − 3×(-243.3) − 10×(0.0) ≈ -1380 ± 14 kcal/mol

6 Yb2Se3 + Os -> OsSe2 + 4 Yb3Se4
Formation energies (kcal/mol): Yb2Se3 -214.9; Os 0.0; OsSe2 -20.7; Yb3Se4 -317.6.
ΔE = 1×(-20.7) + 4×(-317.6) − 6×(-214.9) − 1×(0.0) ≈ -2 ± 30 kcal/mol

3 CsF + InF3 -> Cs3InF6
Formation energies (kcal/mol): CsF -132.7; InF3 -253.5; Cs3InF6 -679.8.
ΔE = 1×(-679.8) − 3×(-132.7) − 1×(-253.5) ≈ -28 ± 1.7 kcal/mol

SmBr3 + HBr: no products of lower energy found